Crystal structures (computed, from a machine-learned potential, ±0.05 eV/atom)

### ErScZn2
Space group Fm-3m (No. 225), 16 atoms in the conventional cell
Cell: a = 6.854 Å
Er ×4; neighbours 8 Zn at 2.97 Å, 6 Sc at 3.43 Å
Sc ×4; neighbours 8 Zn at 2.97 Å, 6 Er at 3.43 Å
Zn ×8; neighbours 4 Er at 2.97 Å, 4 Sc at 2.97 Å
Volume 80.5 Å³ per formula unit, formation energy -0.356 eV/atom
Same arrangement of atoms: EuCdTl2, SmTmTl2, Mg2CeSm, Li2ErTl

### Ca7Si16O40
Space group P-1 (No. 2), 63 atoms in the conventional cell
Cell: a = 9.686 Å, b = 9.693 Å, c = 12.420 Å, α = 83.64 °, β = 70.84 °, γ = 60.05 °
Ca ×2; neighbours 6 O at 2.35–2.43 Å
Ca ×2; neighbours 7 O at 2.34–3.14 Å
Ca ×2; neighbours 6 O at 2.37–2.43 Å
Ca ×1; neighbours 8 O at 2.33–2.89 Å
Si ×2; neighbours 4 O at 1.61 Å
Si ×2; neighbours 4 O at 1.61 Å
Si ×2; neighbours 4 O at 1.60 Å
Si ×2; neighbours 4 O at 1.60 Å
Si ×2; neighbours 4 O at 1.60–1.62 Å
Si ×2; neighbours 4 O at 1.60 Å
Si ×2; neighbours 4 O at 1.59–1.61 Å
Si ×2; neighbours 4 O at 1.59–1.62 Å
O ×2; neighbours 2 Si at 1.61 Å, 1 Ca at 3.14 Å
O ×2; neighbours 2 Si at 1.61 Å, 1 Ca at 2.89 Å
O ×2; neighbours 2 Si at 1.60 Å
O ×2; neighbours 2 Si at 1.60 Å
O ×2; neighbours 2 Si at 1.60 Å
O ×2; neighbours 2 Si at 1.60 Å
O ×2; neighbours 2 Si at 1.61 Å
O ×2; neighbours 2 Si at 1.61 Å
O ×2; neighbours 2 Si at 1.61 Å
O ×2; neighbours 1 Si at 1.61 Å, 3 Ca at 2.36–2.44 Å
O ×2; neighbours 1 Si at 1.61 Å, 3 Ca at 2.36–2.45 Å
O ×2; neighbours 1 Si at 1.61 Å, 3 Ca at 2.35–2.40 Å
O ×2; neighbours 1 Si at 1.62 Å, 3 Ca at 2.39–2.43 Å
O ×2; neighbours 1 Si at 1.62 Å, 3 Ca at 2.37–2.43 Å
O ×2; neighbours 1 Si at 1.62 Å, 3 Ca at 2.35–2.43 Å
O ×2; neighbours 2 Si at 1.61 Å
O ×2; neighbours 2 Si at 1.61 Å
O ×2; neighbours 2 Si at 1.61 Å
O ×2; neighbours 2 Si at 1.59 Å
O ×2; neighbours 3 Ca at 2.33–2.35 Å
Volume 952.4 Å³ per formula unit, formation energy -3.196 eV/atom

### Ti4CrTe8
Space group C2/c (No. 15), 52 atoms in the conventional cell
Cell: a = 13.250 Å, b = 7.616 Å, c = 14.313 Å, β = 117.24 °
Ti ×8; neighbours 6 Te at 2.74–2.80 Å, 1 Cr at 3.18 Å, 5 Ti at 3.63–3.99 Å
Ti ×8; neighbours 6 Te at 2.71–2.82 Å, 4 Ti at 3.45–3.99 Å
Cr ×4; neighbours 6 Te at 2.71 Å, 2 Ti at 3.18 Å
Te ×8; neighbours 1 Cr at 2.72 Å, 3 Ti at 2.76–2.80 Å
Te ×8; neighbours 3 Ti at 2.71–2.74 Å
Te ×8; neighbours 1 Cr at 2.71 Å, 3 Ti at 2.76–2.80 Å
Te ×8; neighbours 1 Cr at 2.72 Å, 3 Ti at 2.80–2.82 Å
Volume 321.0 Å³ per formula unit, formation energy -0.753 eV/atom

### NaMgNbSiS2O12
Space group Cc (No. 9), 216 atoms in the conventional cell
Cell: a = 15.036 Å, b = 8.676 Å, c = 21.994 Å, β = 90.05 °
Na ×4; neighbours 6 O at 2.20–2.55 Å
Na ×4; neighbours 6 O at 2.23–2.67 Å
Na ×4; neighbours 6 O at 2.22–2.61 Å
Mg ×4; neighbours 6 O at 1.87–2.21 Å
Mg ×4; neighbours 6 O at 1.87–2.23 Å
Mg ×4; neighbours 6 O at 1.85–2.15 Å
Nb ×4; neighbours 6 O at 1.78–2.19 Å
Nb ×4; neighbours 6 O at 1.86–2.08 Å
Nb ×4; neighbours 6 O at 1.84–2.04 Å
Si ×4; neighbours 4 O at 1.54–1.76 Å
Si ×4; neighbours 4 O at 1.54–1.73 Å
Si ×4; neighbours 4 O at 1.54–1.73 Å
S ×4; neighbours 4 O at 1.43–1.51 Å
S ×4; neighbours 4 O at 1.43–1.52 Å
S ×4; neighbours 4 O at 1.43–1.51 Å
S ×4; neighbours 4 O at 1.43–1.52 Å
S ×4; neighbours 4 O at 1.43–1.51 Å
S ×4; neighbours 4 O at 1.43–1.51 Å
O ×4; neighbours 1 S at 1.43 Å, 1 Mg at 2.08 Å
O ×4; neighbours 1 S at 1.43 Å, 1 Mg at 2.03 Å
O ×4; neighbours 1 Si at 1.54 Å, 1 Mg at 1.87 Å
O ×4; neighbours 1 Si at 1.76 Å, 1 Nb at 1.78 Å
O ×4; neighbours 1 S at 1.48 Å, 1 Nb at 2.14 Å
O ×4; neighbours 1 S at 1.51 Å, 1 Nb at 2.04 Å
O ×4; neighbours 1 S at 1.43 Å, 1 Mg at 2.07 Å
O ×4; neighbours 1 S at 1.43 Å, 1 Mg at 2.05 Å
O ×4; neighbours 1 Si at 1.54 Å, 1 Mg at 1.87 Å
O ×4; neighbours 1 Si at 1.70 Å, 1 Nb at 1.86 Å
O ×4; neighbours 1 S at 1.52 Å, 1 Nb at 2.00 Å
O ×4; neighbours 1 S at 1.51 Å, 1 Nb at 2.02 Å
O ×4; neighbours 1 S at 1.43 Å, 1 Mg at 2.08 Å
O ×4; neighbours 1 Si at 1.54 Å, 1 Mg at 1.85 Å
O ×4; neighbours 1 S at 1.43 Å, 1 Mg at 2.08 Å
O ×4; neighbours 1 S at 1.51 Å, 1 Nb at 2.03 Å
O ×4; neighbours 1 Si at 1.73 Å, 1 Nb at 1.84 Å
O ×4; neighbours 1 S at 1.50 Å, 1 Nb at 2.03 Å
O ×4; neighbours 1 S at 1.44 Å, 1 Mg at 2.21 Å, 1 Na at 2.45 Å
O ×4; neighbours 1 Si at 1.56 Å, 1 Mg at 1.93 Å, 1 Na at 2.20 Å
O ×4; neighbours 1 S at 1.44 Å, 1 Mg at 2.11 Å, 1 Na at 2.50 Å
O ×4; neighbours 1 S at 1.50 Å, 1 Nb at 2.07 Å, 1 Na at 2.55 Å
O ×4; neighbours 1 S at 1.49 Å, 1 Nb at 2.19 Å, 1 Na at 2.53 Å
O ×4; neighbours 1 Si at 1.73 Å, 1 Nb at 1.82 Å, 1 Na at 2.53 Å
O ×4; neighbours 1 Si at 1.56 Å, 1 Mg at 1.92 Å, 1 Na at 2.23 Å
O ×4; neighbours 1 S at 1.44 Å, 1 Mg at 2.09 Å, 1 Na at 2.52 Å
O ×4; neighbours 1 S at 1.44 Å, 1 Mg at 2.23 Å, 1 Na at 2.44 Å
O ×4; neighbours 1 S at 1.51 Å, 1 Nb at 2.05 Å, 1 Na at 2.67 Å
O ×4; neighbours 1 Si at 1.69 Å, 1 Nb at 1.89 Å, 1 Na at 2.44 Å
O ×4; neighbours 1 S at 1.51 Å, 1 Nb at 2.08 Å, 1 Na at 2.53 Å
O ×4; neighbours 1 Si at 1.56 Å, 1 Mg at 1.93 Å, 1 Na at 2.22 Å
O ×4; neighbours 1 S at 1.44 Å, 1 Mg at 2.15 Å, 1 Na at 2.50 Å
O ×4; neighbours 1 S at 1.44 Å, 1 Mg at 2.13 Å, 1 Na at 2.57 Å
O ×4; neighbours 1 S at 1.51 Å, 1 Nb at 2.04 Å, 1 Na at 2.61 Å
O ×4; neighbours 1 S at 1.52 Å, 1 Nb at 2.03 Å, 1 Na at 2.59 Å
O ×4; neighbours 1 Si at 1.66 Å, 1 Nb at 1.91 Å, 1 Na at 2.44 Å
Volume 239.1 Å³ per formula unit, formation energy -2.273 eV/atom